Crystal structures (calculated, from a machine-learned potential, ±0.05 eV per atom)

KUN3O11
Space group C2/c (No. 15), 64 atoms in the conventional cell
Cell: a = 13.330 Å, b = 9.543 Å, c = 7.796 Å, β = 116.67 °
K ×4 at 0.2500 0.2500 0.0000; neighbours 14 O at 2.79–3.48 Å
U ×4 at 0.5000 0.2678 0.7500; neighbours 8 O at 1.77–2.49 Å
N ×8 at 0.1663 0.9250 0.0735; neighbours 3 O at 1.21–1.28 Å
N ×4 at 0.5000 0.0352 0.2500; neighbours 3 O at 1.21–1.27 Å
O ×8 at 0.2400 0.0125 0.7036; neighbours 1 N at 1.21 Å, 2 K at 3.00–3.20 Å
O ×4 at 0.5000 0.1618 0.2500; neighbours 1 N at 1.21 Å, 2 K at 3.13 Å
O ×8 at 0.0996 0.0156 0.4172; neighbours 1 N at 1.27 Å, 1 U at 2.49 Å, 1 K at 3.11 Å
O ×8 at 0.4295 0.0362 0.6094; neighbours 1 N at 1.27 Å, 1 U at 2.46 Å, 1 K at 3.48 Å
O ×8 at 0.4014 0.2661 0.8434; neighbours 1 U at 1.77 Å, 1 K at 2.79 Å
O ×8 at 0.3505 0.7059 0.9172; neighbours 1 N at 1.28 Å, 1 U at 2.47 Å, 1 K at 2.94 Å
Volume 221.5 Å³ per formula unit, formation energy -20.20 eV per formula unit

---

K6W2N4O3
Space group P2_1/c (No. 14), 30 atoms in the conventional cell
Cell: a = 6.715 Å, b = 9.459 Å, c = 11.520 Å, β = 123.42 °
K ×4 at 0.1981 0.5269 0.4498; neighbours 2 O at 2.69 Å, 4 N at 2.72–3.57 Å
K ×4 at 0.9474 0.6571 0.0666; neighbours 4 N at 2.78–3.47 Å, 2 O at 2.84–3.05 Å
K ×4 at 0.5869 0.7160 0.2137; neighbours 3 N at 2.75–3.15 Å, 3 O at 2.82–3.18 Å
W ×4 at 0.3090 0.6441 0.8633; neighbours 2 N at 1.79 Å, 2 O at 1.85–1.94 Å
N ×4 at 0.0426 0.6764 0.8613; neighbours 1 W at 1.80 Å, 6 K at 2.75–3.57 Å
N ×4 at 0.4917 0.7008 0.4220; neighbours 1 W at 1.79 Å, 5 K at 2.72–3.15 Å
O ×2 at 0.5000 0.5000 0.0000; neighbours 2 W at 1.94 Å, 4 K at 3.00–3.05 Å
O ×4 at 0.2355 0.5988 0.6873; neighbours 1 W at 1.85 Å, 5 K at 2.69–3.18 Å
Volume 305.3 Å³ per formula unit, formation energy -16.05 eV per formula unit

---

K3P6N11
Space group P4_132 (No. 213), 80 atoms in the conventional cell
Cell: a = 10.362 Å
K ×8 at 0.9997 0.9997 0.9997; neighbours 9 N at 2.74–3.42 Å
K ×4 at 0.8750 0.1250 0.6250; neighbours 8 N at 3.06–3.26 Å
P ×24 at 0.6776 0.4480 0.5325; neighbours 4 N at 1.58–1.71 Å
N ×8 at 0.5453 0.5453 0.5453; neighbours 3 P at 1.71 Å, 1 K at 3.06 Å
N ×12 at 0.6250 0.3015 0.5515; neighbours 2 P at 1.63 Å, 4 K at 3.26–3.42 Å
N ×24 at 0.2789 0.0135 0.3565; neighbours 2 P at 1.58–1.61 Å, 2 K at 2.74–2.96 Å
Volume 278.1 Å³ per formula unit, formation energy -13.57 eV per formula unit